Relaxed crystal structures (computed, machine-learned potential, ±5 kJ/mol per atom)

### Y4ZrNi25
Space group Cmmm (No. 65), 60 atoms in the conventional cell
Cell: a = 4.830 Å, b = 41.845 Å, c = 3.937 Å
Y ×4; neighbours 18 Ni at 2.79–3.14 Å, 2 Y at 3.94 Å
Y ×4; neighbours 18 Ni at 2.80–3.13 Å, 2 Y at 3.94 Å
Zr ×2; neighbours 18 Ni at 2.69–3.12 Å, 2 Zr at 3.94 Å
Ni ×4; neighbours 9 Ni at 2.40–2.85 Å, 1 Zr at 2.69 Å, 2 Y at 2.82 Å
Ni ×4; neighbours 9 Ni at 2.41–2.82 Å, 3 Y at 2.80 Å
Ni ×4; neighbours 9 Ni at 2.41–2.82 Å, 3 Y at 2.80 Å
Ni ×4; neighbours 9 Ni at 2.41–2.85 Å, 3 Y at 2.79–2.81 Å
Ni ×4; neighbours 9 Ni at 2.37–2.77 Å, 2 Zr at 2.75 Å, 1 Y at 2.81 Å
Ni ×2; neighbours 8 Ni at 2.36 Å, 4 Zr at 3.12 Å
Ni ×4; neighbours 8 Ni at 2.42–2.44 Å, 4 Y at 3.12 Å
Ni ×4; neighbours 8 Ni at 2.42 Å, 4 Y at 3.12 Å
Ni ×8; neighbours 8 Ni at 2.36–2.45 Å, 2 Zr at 3.06 Å, 2 Y at 3.14 Å
Ni ×8; neighbours 8 Ni at 2.41–2.43 Å, 4 Y at 3.13 Å
Ni ×4; neighbours 8 Ni at 2.41–2.43 Å, 4 Y at 3.13 Å
Volume 397.9 Å³ per formula unit, formation energy -891 kJ/mol

### NaBe2N3F8
Space group P1 (No. 1), 14 atoms in the conventional cell
Cell: a = 6.485 Å, b = 6.573 Å, c = 6.641 Å, α = 65.11 °, β = 68.11 °, γ = 72.46 °
Na ×1; neighbours 5 F at 2.16–2.84 Å
Be ×1; neighbours 3 F at 1.44–1.54 Å
Be ×1; neighbours 3 F at 1.43–1.53 Å
N ×1; neighbours 2 F at 1.33–1.36 Å
N ×1; neighbours 1 F at 1.32 Å
N ×1
F ×1; neighbours 1 N at 1.36 Å
F ×1; neighbours 1 N at 1.32 Å, 1 Na at 2.84 Å
F ×1; neighbours 1 Be at 1.44 Å, 1 Na at 2.16 Å
F ×1; neighbours 1 N at 1.33 Å
F ×1; neighbours 2 Be at 1.53 Å
F ×1; neighbours 1 Be at 1.44 Å, 1 Na at 2.21 Å
F ×1; neighbours 1 Be at 1.44 Å, 1 Na at 2.21 Å
F ×1; neighbours 1 Be at 1.43 Å, 1 Na at 2.17 Å
Volume 234.8 Å³ per formula unit, formation energy -1790 kJ/mol

### Na6Zn3HfP4S2O24
Space group P1 (No. 1), 120 atoms in the conventional cell
Cell: a = 8.851 Å, b = 8.868 Å, c = 21.787 Å, α = 90.95 °, β = 90.66 °, γ = 119.69 °
Na: neighbours 5 to 8 O at 2.23–3.04 Å
Hf: neighbours 6 O at 1.99–2.17 Å
Zn: neighbours 4 to 6 O at 1.93–2.31 Å
P: neighbours 4 O at 1.49–1.58 Å
S: neighbours 4 O at 1.44–1.52 Å
O: neighbours 0 to 1 S at 1.44–1.52 Å, 0 to 1 Zn at 1.93–2.31 Å, 0 to 4 Na at 2.23–3.04 Å, 0 to 1 P at 1.49–1.58 Å, 0 to 1 Hf at 1.99–2.17 Å
Volume 495.0 Å³ per formula unit, formation energy -9207 kJ/mol

### RbNa2Bi
Space group Fm-3m (No. 225), 16 atoms in the conventional cell
Cell: a = 7.942 Å
Rb ×4; neighbours 8 Na at 3.44 Å, 6 Bi at 3.97 Å
Na ×8; neighbours 4 Bi at 3.44 Å, 4 Rb at 3.44 Å, 6 Na at 3.97 Å
Bi ×4; neighbours 8 Na at 3.44 Å, 6 Rb at 3.97 Å
Volume 125.3 Å³ per formula unit, formation energy -181 kJ/mol

### Cu2MnSbO4
Space group Cm (No. 8), 16 atoms in the conventional cell
Cell: a = 6.506 Å, b = 3.037 Å, c = 11.623 Å, β = 94.44 °
Mn ×2; neighbours 6 O at 1.96–2.61 Å
Cu ×2; neighbours 2 O at 1.82 Å
Cu ×2; neighbours 2 O at 1.81–1.84 Å
Sb ×2; neighbours 3 O at 1.95–2.10 Å
O ×2; neighbours 1 Cu at 1.82 Å, 3 Mn at 1.96–2.59 Å
O ×2; neighbours 1 Cu at 1.81 Å, 3 Mn at 1.96–2.61 Å
O ×2; neighbours 1 Cu at 1.84 Å, 2 Sb at 2.10 Å
O ×2; neighbours 1 Cu at 1.83 Å, 1 Sb at 1.95 Å
Volume 114.5 Å³ per formula unit, formation energy -856 kJ/mol

### NaSr2ReO6
Space group Fm-3m (No. 225), 40 atoms in the conventional cell
Cell: a = 8.047 Å
Na ×4; neighbours 6 O at 2.16 Å
Sr ×8; neighbours 12 O at 2.85 Å
Re ×4; neighbours 6 O at 1.86 Å
O ×24; neighbours 1 Re at 1.86 Å, 1 Na at 2.16 Å, 4 Sr at 2.85 Å
Volume 130.3 Å³ per formula unit, formation energy -2351 kJ/mol